# Crystal structures (computed, machine-learned potential, ±1.2 kcal/mol per atom)

### YbEuHg2
Space group Fm-3m (No. 225), 16 atoms in the conventional cell
Cell: a = 7.583 Å
Yb ×4 at 0.0000 0.0000 0.5000; neighbours 8 Hg at 3.28 Å, 6 Eu at 3.79 Å
Eu ×4 at 0.0000 0.0000 0.0000; neighbours 8 Hg at 3.28 Å, 6 Yb at 3.79 Å
Hg ×8 at 0.2500 0.2500 0.7500; neighbours 4 Yb at 3.28 Å, 4 Eu at 3.28 Å
Volume 109.0 Å³ per formula unit, formation energy -59 kcal/mol
Same arrangement of atoms: MgHoHg2, Mg2NdY, NaCdHg2, YZn2Cd

### Eu3Ho
Space group P6_3/mmc (No. 194), 8 atoms in the conventional cell
Cell: a = 7.749 Å, c = 6.253 Å
Eu ×6 at 0.3406 0.1703 0.7500; neighbours 8 Eu at 3.79–3.96 Å, 4 Ho at 3.82–3.87 Å
Ho ×2 at 0.6667 0.3333 0.2500; neighbours 12 Eu at 3.82–3.87 Å
Volume 162.6 Å³ per formula unit, formation energy 12 kcal/mol
Same arrangement of atoms: PrY3, NaTi3, TmPu3, Re3Sn

### EuHo2O4
Space group Pnma (No. 62), 28 atoms in the conventional cell
Cell: a = 9.982 Å, b = 3.389 Å, c = 11.852 Å
Eu ×4 at 0.7480 0.2500 0.1491; neighbours 8 O at 2.59–2.87 Å
Ho ×4 at 0.5768 0.2500 0.8894; neighbours 6 O at 2.20–2.34 Å
Ho ×4 at 0.0783 0.2500 0.1115; neighbours 6 O at 2.24–2.32 Å
O ×4 at 0.7881 0.2500 0.8253; neighbours 3 Ho at 2.24–2.28 Å, 2 Eu at 2.71 Å
O ×4 at 0.9866 0.2500 0.2837; neighbours 3 Ho at 2.20–2.24 Å, 2 Eu at 2.73–2.87 Å
O ×4 at 0.5747 0.2500 0.5777; neighbours 3 Ho at 2.24–2.32 Å, 2 Eu at 2.59 Å
O ×4 at 0.8737 0.2500 0.5189; neighbours 3 Ho at 2.30–2.34 Å, 2 Eu at 2.59 Å
Volume 100.2 Å³ per formula unit, formation energy -595 kcal/mol

* * *

# Crystal structure (±0.7 kcal/mol per atom)

Eu2HoTaO6
Space group P2_1/c (No. 14), 20 atoms in the conventional cell
Cell: a = 5.774 Å, b = 5.851 Å, c = 10.008 Å, β = 125.02 °
Eu ×4 at 0.2412 0.5371 0.2503
Ho ×2 at 0.5000 0.5000 0.0000
Ta ×2 at 0.0000 0.5000 0.5000
O ×4 at 0.3186 0.9753 0.2349
O ×4 at 0.2311 0.1981 0.9574
O ×4 at 0.8515 0.2255 0.5466
Volume 138.5 Å³ per formula unit, formation energy -810 kcal/mol